## Relaxed crystal structures (computed, ±0.05 eV per atom)

CaTi4S8
Space group R-3m (No. 166), 39 atoms in the conventional cell
Cell: a = 7.196 Å, c = 17.065 Å
Ca ×3; neighbours 6 S at 2.64 Å
Ti ×3; neighbours 6 S at 2.40 Å
Ti ×9; neighbours 6 S at 2.47 Å
S ×18; neighbours 3 Ti at 2.40–2.48 Å, 1 Ca at 2.64 Å
S ×6; neighbours 3 Ti at 2.47 Å
Volume 255.1 Å³ per formula unit, formation energy -20.54 eV per formula unit
Same arrangement of atoms: MgCo4S8, MgFe4S8, MgCr4O8, ZnFe4S8

---

MgNb3SiO10
Space group P1 (No. 1), 15 atoms in the conventional cell
Cell: a = 4.793 Å, b = 5.451 Å, c = 6.670 Å, α = 101.15 °, β = 109.74 °, γ = 91.55 °
Mg ×1; neighbours 6 O at 1.94–2.17 Å
Nb ×1; neighbours 6 O at 1.96–2.07 Å
Nb ×1; neighbours 6 O at 1.80–2.36 Å
Nb ×1; neighbours 6 O at 1.84–2.26 Å
Si ×1; neighbours 6 O at 1.71–1.95 Å
O ×1; neighbours 1 Si at 1.84 Å, 2 Nb at 2.04–2.07 Å
O ×1; neighbours 1 Nb at 1.84 Å, 1 Si at 1.95 Å, 1 Mg at 1.97 Å
O ×1; neighbours 2 Nb at 1.91–2.00 Å, 1 Mg at 1.98 Å
O ×1; neighbours 3 Nb at 1.96–2.18 Å
O ×1; neighbours 2 Nb at 1.80–2.03 Å
O ×1; neighbours 1 Si at 1.80 Å, 2 Nb at 2.02–2.07 Å
O ×1; neighbours 1 Si at 1.86 Å, 1 Nb at 1.93 Å, 1 Mg at 1.94 Å
O ×1; neighbours 2 Nb at 1.88–2.00 Å, 1 Mg at 2.17 Å
O ×1; neighbours 1 Si at 1.71 Å, 1 Nb at 2.00 Å, 1 Mg at 2.01 Å
O ×1; neighbours 1 Si at 1.74 Å, 1 Mg at 2.17 Å, 2 Nb at 2.26–2.36 Å
Volume 160.1 Å³ per formula unit, formation energy -41.83 eV per formula unit

---

Ni10GaP3
Space group P-3m1 (No. 164), 42 atoms in the conventional cell
Cell: a = 7.588 Å, c = 9.386 Å
Ga ×2; neighbours 14 Ni at 2.34–2.99 Å
Ga ×1; neighbours 12 Ni at 2.50–2.60 Å
Ni ×6; neighbours 2 P at 2.21 Å, 9 Ni at 2.42–2.82 Å, 2 Ga at 2.83 Å
Ni ×2; neighbours 10 Ni at 2.25–2.82 Å, 3 P at 2.27 Å
Ni ×6; neighbours 3 P at 2.18–2.28 Å, 1 Ga at 2.50 Å, 8 Ni at 2.51–2.73 Å
Ni ×2; neighbours 3 P at 2.39 Å, 1 Ga at 2.42 Å, 9 Ni at 2.53–2.74 Å
Ni ×6; neighbours 3 P at 2.25–2.28 Å, 8 Ni at 2.48–2.70 Å, 1 Ga at 2.53 Å
Ni ×2; neighbours 3 P at 2.34 Å, 1 Ga at 2.34 Å, 9 Ni at 2.52–2.71 Å
Ni ×6; neighbours 2 P at 2.26 Å, 7 Ni at 2.47–2.74 Å, 2 Ga at 2.60–2.99 Å
P ×3; neighbours 8 Ni at 2.18–2.39 Å
P ×6; neighbours 9 Ni at 2.21–2.34 Å
Volume 156.0 Å³ per formula unit, formation energy -6.92 eV per formula unit
Same arrangement of atoms: Ni10SnP3, Ni10SbP3

---

Na5Ni2C2P2O14
Space group P2_1/m (No. 11), 50 atoms in the conventional cell
Cell: a = 9.995 Å, b = 6.546 Å, c = 10.103 Å, β = 118.99 °
Na ×4; neighbours 7 O at 2.26–2.73 Å
Na ×4; neighbours 7 O at 2.33–2.88 Å
Na ×2; neighbours 6 O at 2.27–2.85 Å
Ni ×2; neighbours 6 O at 2.02–2.13 Å
Ni ×2; neighbours 6 O at 1.89–2.04 Å
P ×2; neighbours 4 O at 1.54 Å
P ×2; neighbours 4 O at 1.51–1.58 Å
C ×2; neighbours 3 O at 1.27–1.30 Å
C ×2; neighbours 3 O at 1.24–1.31 Å
O ×2; neighbours 1 C at 1.30 Å, 1 Ni at 2.08 Å, 3 Na at 2.27–2.57 Å
O ×4; neighbours 1 P at 1.54 Å, 1 Ni at 2.07 Å, 3 Na at 2.37–2.88 Å
O ×2; neighbours 1 P at 1.51 Å, 1 Ni at 2.02 Å, 2 Na at 2.27 Å
O ×2; neighbours 1 P at 1.58 Å, 1 Ni at 1.90 Å, 2 Na at 2.40 Å
O ×2; neighbours 1 P at 1.54 Å, 1 Ni at 2.02 Å, 2 Na at 2.51 Å
O ×2; neighbours 1 P at 1.54 Å, 1 Ni at 1.97 Å, 2 Na at 2.33 Å
O ×4; neighbours 1 P at 1.53 Å, 1 Ni at 2.04 Å, 2 Na at 2.44–2.73 Å
O ×2; neighbours 1 C at 1.29 Å, 1 Ni at 2.13 Å, 2 Na at 2.36 Å
O ×2; neighbours 1 C at 1.29 Å, 1 Ni at 2.01 Å, 3 Na at 2.29–2.85 Å
O ×2; neighbours 1 C at 1.31 Å, 1 Ni at 1.89 Å, 2 Na at 2.45 Å
O ×2; neighbours 1 C at 1.24 Å, 3 Na at 2.35–2.41 Å
O ×2; neighbours 1 C at 1.27 Å, 3 Na at 2.26–2.48 Å
Volume 289.1 Å³ per formula unit, formation energy -51.06 eV per formula unit